Crystal structures of LiAgO2 (computed, from a machine-learned potential, ±0.6 kcal/mol)

a) C2/m, 42.6 Å³ per formula unit, energy above the lowest 0.8 kcal/mol
   Li: 6 O at 2.06–2.22 Å
   Ag: 4 O at 2.00 Å
   O: 2 Ag at 2.00 Å, 3 Li at 2.06–2.22 Å
b) Pmmm, 47.9 Å³ per formula unit, energy above the lowest 5.6 kcal/mol
   Li: 4 O at 2.01 Å
   Ag: 4 O at 1.99 Å
   O: 2 Ag at 1.99 Å, 2 Li at 2.01 Å
c) P6_3/mmc, 43.3 Å³ per formula unit, energy above the lowest 12.8 kcal/mol
   Li: 6 O at 2.03 Å
   Ag: 6 O at 2.46 Å
   O: 1 O at 1.53 Å, 3 Li at 2.03 Å, 3 Ag at 2.46 Å
d) P2_1/c, 43.7 Å³ per formula unit, energy above the lowest 0.0 kcal/mol
   Li: 4 O at 1.98–2.06 Å
   Ag: 4 O at 1.99 Å
   O: 2 Li at 1.98–2.06 Å, 2 Ag at 1.99 Å

* * *

Crystal structures of LiAgZn2WO6 (±1.7 kcal/mol)

A) R3, 122.2 Å³ per formula unit, relative energy 0.0 kcal/mol
   Li: 6 O at 2.09–2.16 Å
   Zn: 3 to 6 O at 1.90–2.11 Å
   Ag: 6 O at 2.35–2.54 Å
   W: 6 O at 1.82–2.06 Å
   O: 1 W at 1.82–2.06 Å, 1 to 2 Zn at 1.90–2.11 Å, 1 Li at 2.09–2.16 Å, 1 Ag at 2.35–2.54 Å
B) P1, 127.1 Å³ per formula unit, relative energy 4.8 kcal/mol
   Li: 4 O at 1.98–2.07 Å
   Zn: 4 O at 1.90–2.12 Å
   Ag: 4 O at 2.23–2.39 Å
   W: 6 O at 1.86–2.05 Å
   O: 1 to 2 Zn at 1.90–2.12 Å, 1 W at 1.86–2.05 Å, 0 to 1 Li at 1.98–2.07 Å, 0 to 1 Ag at 2.23–2.39 Å
C) P1, 139.2 Å³ per formula unit, relative energy 10.8 kcal/mol
   Li: 4 O at 1.92–2.19 Å
   Zn: 4 O at 1.90–2.06 Å
   Ag: 2 O at 2.07 Å
   W: 6 O at 1.84–2.12 Å
   O: 1 W at 1.84–2.12 Å, 1 to 2 Zn at 1.90–2.06 Å, 0 to 1 Ag at 2.07 Å, 0 to 1 Li at 1.92–2.19 Å